Relaxed crystal structure (calculated, machine-learned potential, ±0.05 eV/atom)

### Tb3NiSi3
Space group Imm2 (No. 44), 14 atoms in the conventional cell
Cell: a = 3.931 Å, b = 4.127 Å, c = 17.427 Å
Tb ×2 at 0.5000 0.5000 0.1851
Tb ×2 at 0.0000 0.0000 0.3180
Tb ×2 at 0.5000 0.0000 0.4986
Si ×2 at 0.5000 0.5000 0.3620
Si ×2 at 0.0000 0.0000 0.1438
Si ×2 at 0.5000 0.0000 0.0600
Ni ×2 at 0.0000 0.5000 0.4327
Volume 141.3 Å³ per formula unit, formation energy -0.829 eV/atom